## Crystal structure (computed, ±5 kJ/mol per atom)

### ErPt2Si2
Space group P4/nmm (No. 129), 10 atoms in the conventional cell, origin choice 2
Cell: a = 4.099 Å, c = 9.919 Å
Er ×2 at 0.2500 0.2500 0.2518; neighbours 8 Si at 3.12–3.20 Å, 9 Pt at 3.14–3.72 Å, 4 Er at 4.10 Å
Si ×2 at 0.2500 0.7500 0.5000; neighbours 4 Pt at 2.40 Å, 4 Er at 3.20 Å
Si ×2 at 0.2500 0.2500 0.8635; neighbours 5 Pt at 2.35–2.46 Å, 4 Er at 3.12 Å
Pt ×2 at 0.2500 0.7500 0.0000; neighbours 4 Si at 2.46 Å, 4 Pt at 2.90 Å, 4 Er at 3.23 Å
Pt ×2 at 0.2500 0.2500 0.6265; neighbours 5 Si at 2.35–2.40 Å, 5 Er at 3.14–3.72 Å
Volume 83.3 Å³ per formula unit, formation energy -515 kJ/mol